# Crystal structures (computed, from a machine-learned potential, ±0.05 eV/atom)

### NaBi
Space group P4/mmm (No. 123), 2 atoms in the conventional cell
Cell: a = 3.406 Å, c = 4.781 Å
Na ×1 at 0.0000 0.0000 0.5000; neighbours 8 Bi at 3.39 Å, 4 Na at 3.41 Å
Bi ×1 at 0.5000 0.5000 0.0000; neighbours 8 Na at 3.39 Å, 4 Bi at 3.41 Å
Volume 55.5 Å³ per formula unit, formation energy -0.374 eV/atom
Same arrangement of atoms: InBi, FePt, TiIn, ScIn

### Na3Bi5Nb6O24
Space group P1 (No. 1), 38 atoms in the conventional cell
Cell: a = 5.456 Å, b = 5.504 Å, c = 16.549 Å, α = 80.82 °, β = 89.79 °, γ = 89.05 °
Na ×1 at 0.5033 0.5536 0.8645; neighbours 8 O at 2.37–3.01 Å
Na ×1 at 0.5127 0.4294 0.1228; neighbours 9 O at 2.43–3.04 Å
Na ×1 at 0.0021 0.0552 0.8653; neighbours 6 O at 2.34–2.51 Å
Nb ×1 at 0.5104 0.8411 0.2503; neighbours 6 O at 1.84–2.19 Å
Nb ×1 at 0.5045 0.1015 0.7500; neighbours 6 O at 1.86–2.19 Å
Nb ×1 at 0.0085 0.3436 0.2509; neighbours 6 O at 1.84–2.18 Å
Nb ×1 at 0.0049 0.6014 0.7513; neighbours 6 O at 1.86–2.18 Å
Nb ×1 at 0.5105 0.9630 0.9943; neighbours 6 O at 1.85–2.16 Å
Nb ×1 at 0.0073 0.4653 0.9921; neighbours 6 O at 1.84–2.17 Å
Bi ×1 at 0.0336 0.9502 0.1229; neighbours 8 O at 2.17–2.75 Å
Bi ×1 at 0.4789 0.7457 0.5777; neighbours 6 O at 2.17–2.53 Å
Bi ×1 at 0.5281 0.3147 0.4261; neighbours 6 O at 2.17–2.59 Å
Bi ×1 at 0.0300 0.2527 0.5804; neighbours 6 O at 2.16–2.62 Å
Bi ×1 at 0.9807 0.8213 0.4249; neighbours 6 O at 2.17–2.58 Å
O ×1 at 0.2900 0.6461 0.9853; neighbours 2 Nb at 1.84–2.16 Å, 2 Na at 2.43–2.68 Å
O ×1 at 0.7812 0.7125 0.0190; neighbours 2 Nb at 1.92–2.00 Å, 1 Na at 2.59 Å, 1 Bi at 2.71 Å
O ×1 at 0.1843 0.1308 0.9910; neighbours 2 Nb at 1.99–2.07 Å, 1 Bi at 2.40 Å, 1 Na at 2.41 Å
O ×1 at 0.7013 0.2177 0.0187; neighbours 2 Nb at 1.86–2.17 Å, 1 Na at 2.44 Å, 1 Bi at 2.75 Å
O ×1 at 0.5566 0.7739 0.3616; neighbours 1 Nb at 1.84 Å, 2 Bi at 2.58 Å
O ×1 at 0.4332 0.1295 0.6385; neighbours 1 Nb at 1.87 Å, 2 Bi at 2.45–2.49 Å
O ×1 at 0.9398 0.2547 0.3617; neighbours 1 Nb at 1.86 Å, 2 Bi at 2.45–2.52 Å
O ×1 at 0.0640 0.6228 0.6390; neighbours 1 Nb at 1.87 Å, 2 Bi at 2.40–2.53 Å
O ×1 at 0.2393 0.9999 0.4998; neighbours 4 Bi at 2.17–2.52 Å
O ×1 at 0.7639 0.5016 0.5009; neighbours 4 Bi at 2.17–2.51 Å
O ×1 at 0.2653 0.4996 0.5015; neighbours 4 Bi at 2.16–2.52 Å
O ×1 at 0.7366 0.9990 0.5017; neighbours 4 Bi at 2.17–2.62 Å
O ×1 at 0.4225 0.8664 0.1203; neighbours 2 Nb at 2.12–2.19 Å, 1 Bi at 2.17 Å, 1 Na at 2.44 Å
O ×1 at 0.5587 0.0038 0.8825; neighbours 2 Nb at 1.85–2.19 Å, 3 Na at 2.45–3.00 Å
O ×1 at 0.0649 0.3448 0.1208; neighbours 2 Nb at 2.15–2.17 Å, 1 Bi at 2.18 Å, 2 Na at 2.50–3.04 Å
O ×1 at 0.9336 0.4958 0.8818; neighbours 2 Nb at 1.85–2.18 Å, 2 Na at 2.38–2.51 Å
O ×1 at 0.2188 0.8371 0.7767; neighbours 2 Nb at 1.86–2.15 Å, 2 Na at 2.34–2.48 Å
O ×1 at 0.7785 0.6108 0.2240; neighbours 2 Nb at 1.92–2.01 Å, 1 Na at 2.55 Å, 1 Bi at 2.70 Å
O ×1 at 0.2746 0.3343 0.7790; neighbours 2 Nb at 1.89–2.06 Å, 2 Na at 2.37–2.44 Å
O ×1 at 0.7067 0.1148 0.2230; neighbours 2 Nb at 1.86–2.18 Å, 1 Na at 2.43 Å, 1 Bi at 2.67 Å
O ×1 at 0.2886 0.5229 0.2553; neighbours 2 Nb at 1.84–2.14 Å, 1 Na at 2.63 Å
O ×1 at 0.7099 0.7900 0.7485; neighbours 2 Nb at 1.90–2.04 Å, 1 Na at 2.43 Å
O ×1 at 0.1877 0.0105 0.2498; neighbours 2 Nb at 1.98–2.07 Å, 1 Bi at 2.34 Å
O ×1 at 0.7842 0.2921 0.7461; neighbours 2 Nb at 1.86–2.11 Å, 2 Na at 2.48–3.01 Å
Volume 490.6 Å³ per formula unit, formation energy -2.294 eV/atom

### NaBi2Nb2O9
Space group P1 (No. 1), 28 atoms in the conventional cell
Cell: a = 5.432 Å, b = 5.559 Å, c = 12.231 Å, α = 92.54 °, β = 100.23 °, γ = 91.01 °
Na ×1 at 0.7438 0.4465 0.9989; neighbours 8 O at 2.37–2.66 Å
Na ×1 at 0.2177 0.9514 0.9965; neighbours 8 O at 2.34–2.91 Å
Nb ×1 at 0.8021 0.9848 0.1595; neighbours 6 O at 1.83–2.16 Å
Nb ×1 at 0.1772 0.4512 0.8382; neighbours 6 O at 1.85–2.19 Å
Nb ×1 at 0.3037 0.4784 0.1510; neighbours 6 O at 1.83–2.20 Å
Nb ×1 at 0.6622 0.9458 0.8422; neighbours 6 O at 1.83–2.17 Å
Bi ×1 at 0.0712 0.8522 0.6175; neighbours 7 O at 2.22–2.78 Å
Bi ×1 at 0.0383 0.3693 0.4241; neighbours 6 O at 2.06–2.21 Å
Bi ×1 at 0.6100 0.3449 0.6281; neighbours 6 O at 2.17–2.64 Å
Bi ×1 at 0.4669 0.8559 0.3944; neighbours 6 O at 2.24–2.56 Å
O ×1 at 0.6464 0.0135 0.9996; neighbours 2 Nb at 1.96–2.00 Å, 2 Na at 2.34–2.46 Å
O ×1 at 0.3186 0.5370 0.9963; neighbours 2 Nb at 1.95–1.98 Å, 2 Na at 2.37 Å
O ×1 at 0.9736 0.0734 0.3105; neighbours 1 Nb at 1.95 Å, 1 Bi at 2.09 Å
O ×1 at 0.0309 0.4811 0.6794; neighbours 1 Nb at 1.98 Å, 2 Bi at 2.25–2.36 Å
O ×1 at 0.2423 0.5225 0.3119; neighbours 1 Nb at 2.06 Å, 2 Bi at 2.11–2.29 Å
O ×1 at 0.6797 0.9800 0.6824; neighbours 1 Nb at 1.99 Å, 2 Bi at 2.18–2.50 Å
O ×1 at 0.3520 0.7766 0.8082; neighbours 2 Nb at 1.89–2.11 Å, 1 Bi at 2.61 Å, 1 Na at 2.68 Å
O ×1 at 0.5847 0.2997 0.1790; neighbours 2 Nb at 1.83–2.16 Å, 1 Na at 2.66 Å
O ×1 at 0.4494 0.2708 0.8152; neighbours 2 Nb at 1.86–2.17 Å, 1 Bi at 2.64 Å, 1 Na at 2.65 Å
O ×1 at 0.5324 0.7981 0.1985; neighbours 2 Nb at 1.92–2.15 Å, 1 Bi at 2.49 Å, 1 Na at 2.91 Å
O ×1 at 0.3049 0.6403 0.5191; neighbours 4 Bi at 2.21–2.59 Å
O ×1 at 0.7750 0.1824 0.4945; neighbours 4 Bi at 2.08–2.78 Å
O ×1 at 0.2893 0.1467 0.5143; neighbours 4 Bi at 2.06–2.51 Å
O ×1 at 0.8164 0.6673 0.4645; neighbours 3 Bi at 2.16–2.31 Å
O ×1 at 0.0044 0.7419 0.1276; neighbours 2 Nb at 1.83–2.20 Å, 2 Na at 2.46 Å
O ×1 at 0.9631 0.2071 0.8662; neighbours 2 Nb at 1.85–2.14 Å, 2 Na at 2.44–2.53 Å
O ×1 at 0.0602 0.2390 0.1169; neighbours 2 Nb at 1.84–2.12 Å, 2 Na at 2.39 Å
O ×1 at 0.8836 0.7002 0.8655; neighbours 2 Nb at 1.83–2.19 Å, 2 Na at 2.41–2.55 Å
Volume 181.5 Å³ per formula unit, formation energy -2.109 eV/atom

### NaNi2BiO6
Space group R3 (No. 146), 30 atoms in the conventional cell
Cell: a = 5.241 Å, c = 13.366 Å
Na ×3 at 0.0000 0.0000 0.7168; neighbours 6 O at 2.18–2.39 Å
Ni ×3 at 0.0000 0.0000 0.9972; neighbours 6 O at 1.90–1.93 Å
Ni ×3 at 0.6667 0.3333 0.8232; neighbours 6 O at 1.96–2.09 Å
Bi ×3 at 0.3333 0.6667 0.8733; neighbours 6 O at 2.09–2.16 Å
O ×9 at 0.9540 0.6686 0.9201; neighbours 2 Ni at 1.93–2.09 Å, 1 Bi at 2.09 Å, 1 Na at 2.39 Å
O ×9 at 0.0309 0.4197 0.7544; neighbours 2 Ni at 1.90–1.96 Å, 1 Bi at 2.16 Å, 1 Na at 2.18 Å
Volume 106.0 Å³ per formula unit, formation energy -1.038 eV/atom